# Relaxed crystal structure (calculated, from a machine-learned potential, ±0.7 kcal/mol per atom)

### Li2FeZrP3O12
Space group Pna2_1 (No. 33), 76 atoms in the conventional cell
Cell: a = 8.787 Å, b = 8.653 Å, c = 12.156 Å
Li ×4 at 0.7250 0.9624 0.1777
Li ×4 at 0.7831 0.9671 0.8153
Zr ×4 at 0.5379 0.9980 0.3857
Fe ×4 at 0.9602 0.9958 0.6113
P ×4 at 0.2478 0.7932 0.5062
P ×4 at 0.3885 0.8478 0.1473
P ×4 at 0.1017 0.8602 0.8517
O ×4 at 0.6366 0.8031 0.4385
O ×4 at 0.8594 0.8051 0.5692
O ×4 at 0.8940 0.8268 0.1584
O ×4 at 0.6096 0.8175 0.8426
O ×4 at 0.1630 0.8992 0.5851
O ×4 at 0.3298 0.8992 0.4222
O ×4 at 0.0649 0.9075 0.9686
O ×4 at 0.4269 0.8957 0.0292
O ×4 at 0.2323 0.9110 0.1793
O ×4 at 0.2600 0.9222 0.8177
O ×4 at 0.5123 0.9209 0.2213
O ×4 at 0.9814 0.9221 0.7728
Volume 231.1 Å³ per formula unit, formation energy -1190 kcal/mol

---

# Mg6ZrGa polymorphs (±5 kJ/mol)

1) Amm2, 168.6 Å³ per formula unit, energy above the lowest 0.0 kJ/mol
   Mg: 8 Mg at 3.00–3.14 Å, 2 Ga at 3.13–3.26 Å, 2 Zr at 3.16–3.22 Å
   Mg: 8 Mg at 2.94–3.27 Å, 2 Ga at 3.09 Å, 2 Zr at 3.09 Å
   Mg: 10 Mg at 3.01–3.20 Å, 2 Zr at 3.04 Å
   Mg: 10 Mg at 3.01–3.27 Å, 2 Ga at 3.02 Å
   Zr: 2 Ga at 3.01 Å, 10 Mg at 3.04–3.22 Å
   Ga: 2 Zr at 3.01 Å, 10 Mg at 3.02–3.26 Å

2) Amm2, 170.2 Å³ per formula unit, energy above the lowest 2.0 kJ/mol
   Mg: 8 Mg at 3.02–3.22 Å, 2 Ga at 3.11 Å, 2 Zr at 3.12–3.25 Å
   Mg: 10 Mg at 3.02–3.22 Å, 2 Zr at 3.16 Å
   Mg: 8 Mg at 3.02–3.22 Å, 1 Ga at 3.06 Å, 2 Zr at 3.08 Å
   Mg: 10 Mg at 3.02–3.22 Å, 2 Ga at 3.16 Å
   Zr: 2 Ga at 2.90 Å, 10 Mg at 3.08–3.25 Å
   Ga: 2 Zr at 2.90 Å, 8 Mg at 3.06–3.16 Å

---

# Relaxed crystal structure (±0.05 eV per atom)

### NiGa2Zr6H10
Space group P-62c (No. 190), 38 atoms in the conventional cell
Cell: a = 7.968 Å, c = 7.111 Å
Zr ×6 at 0.7363 0.0000 0.0000; neighbours 7 H at 2.06–2.15 Å
Zr ×6 at 0.4201 0.0459 0.2500; neighbours 5 H at 2.04–2.07 Å
Ga ×4 at 0.3333 0.6667 0.0483; neighbours 1 Ga at 2.87 Å
Ni ×2 at 0.0000 0.0000 0.2500; neighbours 5 H at 1.69–1.78 Å
H ×6 at 0.2752 0.0000 0.0000; neighbours 4 Zr at 2.05–2.15 Å
H ×6 at 0.4071 0.2947 0.2500; neighbours 4 Zr at 2.04–2.06 Å
H ×6 at 0.1241 0.2444 0.2500; neighbours 1 Ni at 1.69 Å, 3 Zr at 2.06 Å
H ×2 at 0.0000 0.0000 0.0000; neighbours 2 Ni at 1.78 Å, 3 Zr at 2.10 Å
Volume 195.5 Å³ per formula unit, formation energy -9.83 eV per formula unit
Same arrangement of atoms: NiZr6Sn2H10, Al2FeZr6H10, CoGa2Zr6H10, CoAl2Zr6H10

---

# ZrGa3 polymorphs (±7 meV/atom)

a) I4/mmm, 67.6 Å³ per formula unit, energy above the lowest 0 meV/atom
   Zr: 12 Ga at 2.79–3.02 Å, 5 Zr at 3.94–4.12 Å
   Ga: 8 Ga at 2.79–2.92 Å, 4 Zr at 2.85 Å
   Ga: 8 Ga at 2.79–2.95 Å, 4 Zr at 3.02 Å
   Ga: 4 Zr at 2.79 Å, 8 Ga at 2.92–2.95 Å

b) I4/mmm, 68.2 Å³ per formula unit, energy above the lowest 10 meV/atom
   Zr: 12 Ga at 2.74–2.98 Å, 4 Zr at 3.88 Å
   Ga: 8 Ga at 2.74–2.98 Å, 4 Zr at 2.98 Å
   Ga: 4 Zr at 2.74 Å, 8 Ga at 2.98 Å